## Mixtures of solids and their lowest-energy products at 0 K (calculated, machine-learned potential)

3 EuS + 10 CeS2 ⟶ Ce10S19 + Eu3S4   -9 ± 80 kJ/mol
Tm2Te3 + Mn: no products of lower energy found
BaF2 + DyF3: no products of lower energy found
HfF4 + PdF4: no products of lower energy found